# Relaxed crystal structures (computed, machine-learned potential, ±5 kJ/mol per atom)

AgH8BC4N8F4
Space group P-1 (No. 2), 52 atoms in the conventional cell
Cell: a = 5.422 Å, b = 9.452 Å, c = 11.106 Å, α = 90.69 °, β = 101.66 °, γ = 94.72 °
Ag ×2 at 0.5286 0.8380 0.4855; neighbours 3 N at 2.12–2.60 Å
B ×2 at 0.1066 0.2938 0.0191; neighbours 4 F at 1.39–1.41 Å
H ×2 at 0.2088 0.8235 0.8142; neighbours 1 N at 1.01 Å
H ×2 at 0.1509 0.4030 0.7935; neighbours 1 N at 1.01 Å
H ×2 at 0.4967 0.8485 0.9148; neighbours 1 N at 1.01 Å
H ×2 at 0.4207 0.5069 0.8610; neighbours 1 N at 1.01 Å
H ×2 at 0.2255 0.9549 0.0962; neighbours 1 N at 1.01 Å
H ×2 at 0.3166 0.8258 0.2007; neighbours 1 N at 1.00 Å
H ×2 at 0.3492 0.4479 0.4118; neighbours 1 N at 1.01 Å
H ×2 at 0.2882 0.4109 0.2537; neighbours 1 N at 1.01 Å
C ×2 at 0.0580 0.9823 0.6515; neighbours 2 N at 1.17–1.31 Å
C ×2 at 0.0288 0.3371 0.5756; neighbours 2 N at 1.17–1.30 Å
C ×2 at 0.3820 0.4694 0.6772; neighbours 3 N at 1.32–1.35 Å
C ×2 at 0.4287 0.0036 0.7901; neighbours 3 N at 1.33–1.35 Å
N ×2 at 0.1661 0.7275 0.4301; neighbours 1 C at 1.17 Å, 1 Ag at 2.12 Å
N ×2 at 0.3752 0.8819 0.8419; neighbours 2 H at 1.01 Å, 1 C at 1.33 Å
N ×2 at 0.3129 0.4582 0.7847; neighbours 2 H at 1.01 Å, 1 C at 1.32 Å
N ×2 at 0.2454 0.4065 0.5722; neighbours 2 C at 1.30–1.35 Å
N ×2 at 0.1400 0.0759 0.3891; neighbours 1 C at 1.17 Å, 1 Ag at 2.13 Å
N ×2 at 0.2761 0.0539 0.6919; neighbours 2 C at 1.31–1.35 Å, 1 Ag at 2.60 Å
N ×2 at 0.3572 0.9190 0.1635; neighbours 2 H at 1.00 Å, 1 C at 1.33 Å
N ×2 at 0.4045 0.4548 0.3299; neighbours 2 H at 1.01 Å, 1 C at 1.33 Å
F ×2 at 0.0540 0.6583 0.0829; neighbours 1 B at 1.39 Å
F ×2 at 0.0197 0.3216 0.1266; neighbours 1 B at 1.40 Å
F ×2 at 0.1192 0.1466 0.0054; neighbours 1 B at 1.41 Å
F ×2 at 0.6496 0.6397 0.9696; neighbours 1 B at 1.40 Å
Volume 277.6 Å³ per formula unit, formation energy −1623 kJ/mol

Li6NbO6
Space group Pc (No. 7), 26 atoms in the conventional cell
Cell: a = 5.418 Å, b = 8.861 Å, c = 5.282 Å, β = 114.12 °
Li ×2 at 0.0330 0.4279 0.0392; neighbours 5 O at 1.99–2.16 Å
Li ×2 at 0.8929 0.0594 0.9791; neighbours 4 O at 1.93–2.01 Å
Li ×2 at 0.3304 0.8836 0.5601; neighbours 4 O at 1.90–2.06 Å
Li ×2 at 0.6107 0.7099 0.4593; neighbours 4 O at 1.88–2.07 Å
Li ×2 at 0.5450 0.5641 0.9810; neighbours 6 O at 2.05–2.34 Å
Li ×2 at 0.4944 0.1156 0.5310; neighbours 6 O at 1.94–2.46 Å
Nb ×2 at 0.9881 0.7560 0.9972; neighbours 6 O at 1.91–2.08 Å
O ×2 at 0.2931 0.6097 0.2112; neighbours 4 Li at 1.90–2.20 Å, 1 Nb at 2.04 Å
O ×2 at 0.7231 0.8929 0.7272; neighbours 6 Li at 1.93–2.40 Å, 1 Nb at 1.97 Å
O ×2 at 0.8271 0.7532 0.2586; neighbours 1 Nb at 1.91 Å, 5 Li at 1.91–2.34 Å
O ×2 at 0.2534 0.2724 0.3070; neighbours 4 Li at 1.94–2.06 Å, 1 Nb at 2.08 Å
O ×2 at 0.7882 0.5865 0.7716; neighbours 5 Li at 1.88–2.15 Å, 1 Nb at 1.95 Å
O ×2 at 0.2217 0.9321 0.1792; neighbours 5 Li at 1.90–2.46 Å, 1 Nb at 1.99 Å
Volume 115.7 Å³ per formula unit, formation energy −2815 kJ/mol